## VS2O8 polymorphs (calculated, machine-learned potential, ±7 meV/atom)

1) P1, 136.4 Å³ per formula unit, relative energy 31 meV/atom
   V: 6 O at 1.77–2.05 Å
   S: 4 O at 1.40–1.60 Å
   O: 1 S at 1.40–1.60 Å, 0 to 1 V at 1.77–2.05 Å

2) P1, 141.7 Å³ per formula unit, relative energy 31 meV/atom
   V: 6 O at 1.78–2.04 Å
   S: 4 O at 1.41–1.56 Å
   O: 1 S at 1.41–1.56 Å, 0 to 1 V at 1.78–2.04 Å

3) Pbca, 125.9 Å³ per formula unit, relative energy 0 meV/atom
   V: 6 O at 1.88–1.96 Å
   S: 4 O at 1.41–1.52 Å
   O: 1 S at 1.41–1.52 Å, 0 to 1 V at 1.88–1.96 Å

---

## VSO5 polymorphs (±1.1 kcal/mol)

a) P4/n, 78.6 Å³ per formula unit, energy above the lowest 0.9 kcal/mol; a = 6.232 Å, c = 4.046 Å; origin choice 2
   V (0.750, 0.750, 0.383): 6 O at 1.59–2.45 Å
   S (0.750, 0.250, 0.500): 4 O at 1.47 Å
   O (0.288, 0.937, 0.712): 1 S at 1.47 Å, 1 V at 2.00 Å
   O (0.250, 0.250, 0.224): 2 V at 1.59–2.45 Å

b) Pnma, 81.0 Å³ per formula unit, energy above the lowest 0.0 kcal/mol; a = 7.341 Å, b = 6.262 Å, c = 7.051 Å
   V (0.835, 0.250, 0.266): 6 O at 1.60–2.24 Å
   S (0.877, 0.750, 0.367): 4 O at 1.46 Å
   O (0.715, 0.750, 0.488): 1 S at 1.47 Å, 1 V at 1.99 Å
   O (0.045, 0.750, 0.480): 1 S at 1.47 Å, 1 V at 2.00 Å
   O (0.375, 0.563, 0.258): 1 S at 1.46 Å, 1 V at 1.99 Å
   O (0.626, 0.250, 0.330): 2 V at 1.60–2.24 Å